Relaxed crystal structures (calculated, ±0.05 eV/atom)

### K3NaFeCl6
Space group R3 (No. 146), 33 atoms in the conventional cell
Cell: a = 7.216 Å, c = 20.539 Å
K ×3; neighbours 6 Cl at 3.08–3.18 Å
K ×3; neighbours 6 Cl at 3.05–3.10 Å
K ×3; neighbours 6 Cl at 2.98–2.99 Å
Na ×3; neighbours 6 Cl at 2.88–2.92 Å
Fe ×3; neighbours 6 Cl at 2.49–2.54 Å
Cl ×9; neighbours 1 Fe at 2.49 Å, 1 Na at 2.88 Å, 3 K at 2.98–3.18 Å
Cl ×9; neighbours 1 Fe at 2.54 Å, 1 Na at 2.92 Å, 3 K at 2.99–3.10 Å
Volume 308.7 Å³ per formula unit, formation energy -1.925 eV/atom

### MgZn6V12O24
Space group P1 (No. 1), 43 atoms in the conventional cell
Cell: a = 5.907 Å, b = 5.916 Å, c = 15.021 Å, α = 95.57 °, β = 90.05 °, γ = 119.92 °
Mg ×1; neighbours 6 O at 1.90–2.26 Å
V ×1; neighbours 6 O at 1.96–2.11 Å, 2 V at 2.85 Å
V ×1; neighbours 6 O at 1.96–2.11 Å, 2 V at 2.85 Å
V ×1; neighbours 6 O at 1.99–2.05 Å
V ×1; neighbours 6 O at 2.02–2.08 Å, 3 V at 2.78–2.85 Å
V ×1; neighbours 6 O at 2.03–2.15 Å
V ×1; neighbours 6 O at 1.99–2.06 Å
V ×1; neighbours 6 O at 2.00–2.04 Å
V ×1; neighbours 6 O at 1.99–2.06 Å
V ×1; neighbours 6 O at 1.99–2.07 Å
V ×1; neighbours 6 O at 1.99–2.03 Å
V ×1; neighbours 6 O at 1.99–2.06 Å
V ×1; neighbours 6 O at 2.10–2.41 Å, 1 V at 2.78 Å
Zn ×1; neighbours 4 O at 1.84–2.04 Å
Zn ×1; neighbours 4 O at 1.96–1.98 Å
Zn ×1; neighbours 4 O at 1.84–1.98 Å
Zn ×1; neighbours 4 O at 1.95–2.01 Å
Zn ×1; neighbours 4 O at 1.83–2.03 Å
Zn ×1; neighbours 4 O at 1.96 Å
O ×1; neighbours 1 Mg at 2.00 Å, 1 Zn at 2.04 Å, 3 V at 2.08–2.30 Å
O ×1; neighbours 1 Zn at 1.98 Å, 3 V at 1.99–2.02 Å
O ×1; neighbours 1 Zn at 1.84 Å, 1 Mg at 1.90 Å, 2 V at 1.96 Å
O ×1; neighbours 1 Mg at 2.00 Å, 1 Zn at 2.03 Å, 3 V at 2.08–2.30 Å
O ×1; neighbours 1 Zn at 2.01 Å, 3 V at 2.05–2.10 Å, 1 Mg at 2.26 Å
O ×1; neighbours 1 Zn at 1.97 Å, 3 V at 2.02–2.06 Å
O ×1; neighbours 1 Zn at 2.03 Å, 3 V at 2.04–2.15 Å, 1 Mg at 2.21 Å
O ×1; neighbours 1 Zn at 1.98 Å, 4 V at 2.08–2.41 Å
O ×1; neighbours 1 Zn at 1.96 Å, 3 V at 2.02–2.05 Å
O ×1; neighbours 3 V at 1.99 Å, 1 Zn at 2.01 Å
O ×1; neighbours 1 Zn at 2.01 Å, 3 V at 2.05–2.10 Å, 1 Mg at 2.26 Å
O ×1; neighbours 1 Zn at 1.97 Å, 3 V at 2.02–2.06 Å
O ×1; neighbours 1 Zn at 1.96 Å, 3 V at 2.00–2.03 Å
O ×1; neighbours 1 Zn at 1.95 Å, 3 V at 2.00–2.04 Å
O ×1; neighbours 1 Zn at 1.96 Å, 3 V at 2.00–2.03 Å
O ×1; neighbours 1 Zn at 1.83 Å, 3 V at 1.99 Å
O ×1; neighbours 1 Zn at 1.84 Å, 3 V at 1.99–2.00 Å
O ×1; neighbours 1 Zn at 1.95 Å, 3 V at 2.01–2.02 Å
O ×1; neighbours 1 Zn at 1.96 Å, 3 V at 2.00–2.03 Å
O ×1; neighbours 1 Zn at 1.95 Å, 3 V at 1.99–2.04 Å
O ×1; neighbours 1 Zn at 1.98 Å, 3 V at 2.01–2.12 Å
O ×1; neighbours 1 Zn at 1.96 Å, 3 V at 1.99–2.01 Å
O ×1; neighbours 1 Zn at 1.98 Å, 3 V at 2.01–2.10 Å
O ×1; neighbours 1 Zn at 1.98 Å, 3 V at 2.01–2.12 Å
Volume 452.1 Å³ per formula unit, formation energy -2.322 eV/atom

### BaClO3
Space group P1 (No. 1), 10 atoms in the conventional cell
Cell: a = 4.991 Å, b = 5.212 Å, c = 8.078 Å, α = 98.85 °, β = 104.27 °, γ = 99.73 °
Ba ×1; neighbours 9 O at 2.74–3.34 Å, 4 Cl at 3.00–3.99 Å
Ba ×1; neighbours 9 O at 2.71–3.48 Å, 4 Cl at 3.05–4.04 Å
Cl ×1; neighbours 1 O at 1.69 Å, 5 Ba at 3.11–4.04 Å
Cl ×1; neighbours 3 Ba at 3.00–3.07 Å
O ×1; neighbours 1 O at 1.35 Å, 3 Ba at 2.73–2.89 Å
O ×1; neighbours 1 O at 1.40 Å, 3 Ba at 2.74–2.87 Å
O ×1; neighbours 2 O at 1.31–1.40 Å, 4 Ba at 3.23–3.48 Å
O ×1; neighbours 1 O at 1.35 Å, 3 Ba at 2.71–3.09 Å
O ×1; neighbours 1 Cl at 1.69 Å, 3 Ba at 2.74–2.96 Å
O ×1; neighbours 1 O at 1.31 Å, 2 Ba at 2.90–2.91 Å
Volume 98.2 Å³ per formula unit, formation energy -1.367 eV/atom

### Pb3Nb2N4
Space group P-1 (No. 2), 36 atoms in the conventional cell
Cell: a = 6.846 Å, b = 9.107 Å, c = 11.472 Å, α = 85.41 °, β = 88.60 °, γ = 87.51 °
Nb ×2; neighbours 4 N at 1.89–2.08 Å
Nb ×2; neighbours 4 N at 1.90–2.05 Å, 1 Nb at 2.88 Å
Nb ×2; neighbours 4 N at 1.95–2.11 Å, 1 Nb at 2.88 Å
Nb ×2; neighbours 4 N at 1.87–2.10 Å
Pb ×2; neighbours 2 N at 2.60–2.78 Å
Pb ×2; neighbours 3 N at 2.39–2.89 Å
Pb ×2; neighbours 1 N at 2.50 Å
Pb ×2; neighbours 2 N at 2.31–2.53 Å
Pb ×2; neighbours 4 N at 2.38–3.06 Å
Pb ×2; neighbours 3 N at 2.32–2.55 Å
N ×2; neighbours 2 Nb at 1.89–2.11 Å, 2 Pb at 2.46–3.06 Å
N ×2; neighbours 2 Nb at 2.01–2.05 Å, 2 Pb at 2.38–2.45 Å
N ×2; neighbours 2 Nb at 1.90–2.06 Å, 2 Pb at 2.41–2.89 Å
N ×2; neighbours 2 Nb at 2.00–2.10 Å, 2 Pb at 2.32–2.55 Å
N ×2; neighbours 2 Nb at 1.97–2.00 Å, 2 Pb at 2.50–2.53 Å
N ×2; neighbours 2 Nb at 1.87–2.08 Å, 1 Pb at 2.31 Å
N ×2; neighbours 2 Nb at 1.95–1.97 Å, 2 Pb at 2.56–2.78 Å
N ×2; neighbours 2 Nb at 1.94–2.05 Å, 2 Pb at 2.39–2.60 Å
Volume 178.0 Å³ per formula unit, formation energy 0.013 eV/atom